# Crystal structure (calculated, machine-learned potential, ±0.05 eV/atom)

### CaPmAg2
Space group Fm-3m (No. 225), 16 atoms in the conventional cell
Cell: a = 7.333 Å
Ca ×4 at 0.0000 0.0000 0.5000; neighbours 8 Ag at 3.18 Å, 6 Pm at 3.67 Å
Pm ×4 at 0.0000 0.5000 0.5000; neighbours 8 Ag at 3.18 Å, 6 Ca at 3.67 Å
Ag ×8 at 0.2500 0.7500 0.7500; neighbours 4 Ca at 3.18 Å, 4 Pm at 3.18 Å
Volume 98.6 Å³ per formula unit, formation energy −0.228 eV/atom